Polymorphs of CeEr3 (computed, from a machine-learned potential, ±0.6 kcal/mol)

A) P6_3/mmc, 124.4 Å³ per formula unit, relative energy 0.0 kcal/mol
   Ce: 12 Er at 3.51–3.56 Å, 6 Ce at 4.99 Å
   Er: 8 Er at 3.49–3.60 Å, 4 Ce at 3.51–3.56 Å
B) I4/mmm, 123.0 Å³ per formula unit, relative energy 1.7 kcal/mol
   Ce: 12 Er at 3.51 Å, 4 Ce at 4.98 Å
   Er: 4 Ce at 3.51 Å, 8 Er at 3.51 Å
   Er: 8 Er at 3.51 Å, 4 Ce at 3.52 Å
C) Pm-3m, 122.8 Å³ per formula unit, relative energy 1.6 kcal/mol
   Ce: 12 Er at 3.52 Å, 6 Ce at 4.97 Å
   Er: 4 Ce at 3.52 Å, 8 Er at 3.52 Å


Polymorphs of Ce3Er (±3 kJ/mol)

a) Pm-3m, 127.8 Å³ per formula unit, relative energy 0.2 kJ/mol; a = 5.037 Å
   Ce (0.500, 0.000, 0.000): 14 Ce at 3.56–5.04 Å, 4 Er at 3.56 Å
   Er (0.500, 0.500, 0.500): 12 Ce at 3.56 Å
b) I4/mmm, 127.3 Å³ per formula unit, relative energy 0.0 kJ/mol; a = 5.022 Å, c = 10.100 Å
   Ce (0.500, 0.000, 0.250): 14 Ce at 3.55–5.05 Å, 4 Er at 3.56 Å
   Ce (0.500, 0.500, 0.000): 4 Er at 3.55 Å, 12 Ce at 3.56–5.02 Å
   Er (0.500, 0.500, 0.500): 12 Ce at 3.55 Å


Lowest-energy products of mixtures of solids, 0 K

ErCl3 + LaCl3: no products of lower energy found

5 PuTe2 + 5 Hf → Hf5Te4 + Pu2Te3 + 3 PuTe
Formation energies (eV): PuTe2 −3.846; Hf 0.000; Hf5Te4 −7.250; Pu2Te3 −7.236; PuTe −2.891.
ΔE = 1×(−7.250) + 1×(−7.236) + 3×(−2.891) − 5×(−3.846) − 5×(0.000) ≈ −3.93 ± 0.8 eV

SnI2 + AcI3: no products of lower energy found

IrI3 + CoI2: no products of lower energy found

H2S + Cs2S → 2 CsHS
Formation energies (eV): H2S −0.573; Cs2S −3.743; CsHS −2.900.
ΔE = 2×(−2.900) − 1×(−0.573) − 1×(−3.743) ≈ −1.48 ± 0.19 eV

Er2S3 + Bi2S3: no products of lower energy found

PaBr5 + Ir: no products of lower energy found

GeO2 + Ir: no products of lower energy found